Relaxed crystal structures (computed, ±1.2 kcal/mol per atom)

### PtN2
Space group Pa-3 (No. 205), 12 atoms in the conventional cell
Cell: a = 4.795 Å
Pt ×4 at 0.5000 0.5000 0.0000; neighbours 6 N at 2.07 Å
N ×8 at 0.0863 0.9137 0.4137; neighbours 1 N at 1.43 Å, 3 Pt at 2.07 Å
Volume 27.6 Å³ per formula unit, formation energy 38 kcal/mol

### LiCu2C2O6
Space group P-1 (No. 2), 22 atoms in the conventional cell
Cell: a = 5.550 Å, b = 6.181 Å, c = 7.865 Å, α = 88.32 °, β = 85.95 °, γ = 89.09 °
Li ×2 at 0.9566 0.2802 0.1620; neighbours 4 O at 1.92–1.95 Å
Cu ×2 at 0.6960 0.9440 0.0229; neighbours 4 O at 1.88–2.32 Å, 1 Cu at 2.32 Å
Cu ×2 at 0.7952 0.4385 0.4799; neighbours 4 O at 1.88–2.26 Å, 1 Cu at 2.45 Å
C ×2 at 0.9717 0.3044 0.7798; neighbours 3 O at 1.26–1.30 Å
C ×2 at 0.5239 0.7879 0.7282; neighbours 3 O at 1.26–1.30 Å
O ×2 at 0.9764 0.2006 0.9237; neighbours 1 C at 1.29 Å, 1 Li at 1.95 Å, 2 Cu at 2.08–2.32 Å
O ×2 at 0.7079 0.7890 0.8200; neighbours 1 C at 1.29 Å, 1 Cu at 1.88 Å, 1 Li at 1.92 Å
O ×2 at 0.8074 0.2699 0.6818; neighbours 1 C at 1.26 Å, 1 Cu at 1.88 Å
O ×2 at 0.8604 0.5539 0.2563; neighbours 1 C at 1.30 Å, 1 Cu at 1.89 Å, 1 Li at 1.92 Å
O ×2 at 0.5294 0.6851 0.5925; neighbours 1 C at 1.26 Å, 2 Cu at 2.09–2.26 Å
O ×2 at 0.6724 0.1090 0.2201; neighbours 1 C at 1.30 Å, 1 Cu at 1.88 Å, 1 Li at 1.93 Å
Volume 134.5 Å³ per formula unit, formation energy -351 kcal/mol

### H14SiO6F6
Space group P2_1/c (No. 14), 54 atoms in the conventional cell
Cell: a = 5.598 Å, b = 13.801 Å, c = 5.954 Å, β = 109.57 °
Si ×2 at 0.0000 0.5000 0.5000; neighbours 6 F at 1.68–1.70 Å
H ×4 at 0.1041 0.2179 0.4839; neighbours 1 O at 1.05 Å
H ×4 at 0.5573 0.6573 0.9315; neighbours 1 O at 0.98 Å
H ×4 at 0.2777 0.9475 0.5194; neighbours 1 O at 0.97 Å
H ×4 at 0.2006 0.8136 0.6356; neighbours 1 O at 1.01 Å
H ×4 at 0.6769 0.6465 0.7310; neighbours 1 O at 0.97 Å
H ×4 at 0.4988 0.9142 0.7515; neighbours 1 O at 0.97 Å
H ×4 at 0.1246 0.6988 0.5977; neighbours 1 O at 0.99 Å
O ×4 at 0.0721 0.7627 0.6409; neighbours 3 H at 0.99–1.05 Å
O ×4 at 0.3798 0.8925 0.5999; neighbours 2 H at 0.97 Å
O ×4 at 0.6570 0.6914 0.8489; neighbours 2 H at 0.97 Å
F ×4 at 0.7675 0.5759 0.5166; neighbours 1 Si at 1.70 Å
F ×4 at 0.2064 0.5936 0.5563; neighbours 1 Si at 1.69 Å
F ×4 at 0.0834 0.0221 0.2928; neighbours 1 Si at 1.68 Å
Volume 216.7 Å³ per formula unit, formation energy -1042 kcal/mol

### CuNTeO4
Space group P-1 (No. 2), 28 atoms in the conventional cell
Cell: a = 7.274 Å, b = 7.413 Å, c = 10.083 Å, α = 70.20 °, β = 81.10 °, γ = 77.84 °
Cu ×2 at 0.7948 0.0684 0.5160; neighbours 4 O at 1.91–1.99 Å
Cu ×2 at 0.3261 0.4373 0.9869; neighbours 4 O at 1.90–1.98 Å
Te ×2 at 0.9491 0.2349 0.2039; neighbours 4 O at 1.85–2.23 Å
Te ×2 at 0.4246 0.2584 0.2976; neighbours 4 O at 1.85–2.25 Å
N ×2 at 0.8129 0.2477 0.6874; neighbours 2 O at 1.35 Å
N ×2 at 0.8539 0.2698 0.8667; neighbours 2 O at 1.35 Å
O ×2 at 0.0142 0.1590 0.3947; neighbours 1 Te at 1.92 Å, 2 Cu at 1.95–1.99 Å
O ×2 at 0.5348 0.3437 0.1056; neighbours 1 Te at 1.92 Å, 2 Cu at 1.94–1.98 Å
O ×2 at 0.5762 0.0065 0.6421; neighbours 1 Te at 1.85 Å, 1 Cu at 1.91 Å
O ×2 at 0.1393 0.4998 0.8589; neighbours 1 Te at 1.85 Å, 1 Cu at 1.90 Å
O ×2 at 0.6804 0.2197 0.3457; neighbours 1 Cu at 1.91 Å, 2 Te at 1.93–2.23 Å
O ×2 at 0.2099 0.2734 0.1538; neighbours 1 Cu at 1.90 Å, 2 Te at 1.94–2.25 Å
O ×2 at 0.7248 0.2028 0.8198; neighbours 2 N at 1.35 Å
O ×2 at 0.0581 0.6862 0.2657; neighbours 2 N at 1.35 Å
Volume 124.5 Å³ per formula unit, formation energy -64 kcal/mol

### Ag2Te
Space group P1 (No. 1), 12 atoms in the conventional cell
Cell: a = 4.400 Å, b = 4.709 Å, c = 14.872 Å, α = 87.66 °, β = 83.83 °, γ = 65.80 °
Ag ×1 at 0.4953 0.6616 0.0709; neighbours 4 Te at 2.76–3.05 Å, 4 Ag at 2.99–3.33 Å
Ag ×1 at 0.1650 0.4437 0.4263; neighbours 3 Te at 2.72–2.89 Å, 4 Ag at 2.79–3.19 Å
Ag ×1 at 0.9104 0.1324 0.1840; neighbours 4 Te at 2.83–2.90 Å, 4 Ag at 2.99–3.43 Å
Ag ×1 at 0.5239 0.8556 0.3287; neighbours 4 Te at 2.87–3.09 Å, 5 Ag at 2.92–3.43 Å
Ag ×1 at 0.2950 0.4777 0.6044; neighbours 4 Ag at 2.71–2.97 Å, 4 Te at 2.80–3.38 Å
Ag ×1 at 0.9255 0.0798 0.6541; neighbours 4 Ag at 2.71–2.97 Å, 4 Te at 2.78–3.08 Å
Ag ×1 at 0.2227 0.9240 0.8252; neighbours 4 Te at 2.77–2.97 Å, 3 Ag at 2.85–2.92 Å
Ag ×1 at 0.2072 0.4124 0.9354; neighbours 4 Te at 2.80–3.03 Å, 4 Ag at 2.85–3.33 Å
Te ×1 at 0.8139 0.0344 0.0030; neighbours 8 Ag at 2.76–3.05 Å
Te ×1 at 0.2134 0.5091 0.2433; neighbours 8 Ag at 2.72–3.09 Å
Te ×1 at 0.5571 0.8936 0.5193; neighbours 8 Ag at 2.80–3.38 Å
Te ×1 at 0.8833 0.5507 0.7679; neighbours 7 Ag at 2.77–3.01 Å
Volume 69.9 Å³ per formula unit, formation energy -4 kcal/mol

### Mg5Si6
Space group Cm (No. 8), 44 atoms in the conventional cell
Cell: a = 29.926 Å, b = 3.912 Å, c = 6.905 Å, β = 96.56 °
Mg ×2 at 0.2999 0.0000 0.1620; neighbours 6 Si at 2.66–3.12 Å, 6 Mg at 3.12–3.36 Å
Mg ×2 at 0.0614 0.5000 0.4184; neighbours 4 Si at 2.72–2.90 Å, 8 Mg at 3.07–3.37 Å
Mg ×2 at 0.4779 0.5000 0.5472; neighbours 6 Si at 2.87–3.06 Å, 3 Mg at 3.26–3.37 Å
Mg ×2 at 0.1368 0.0000 0.2705; neighbours 8 Si at 2.80–3.14 Å, 5 Mg at 3.24–3.44 Å
Mg ×2 at 0.2261 0.5000 0.3114; neighbours 8 Si at 2.81–3.05 Å, 4 Mg at 3.21–3.30 Å
Mg ×2 at 0.4300 0.5000 0.9475; neighbours 5 Si at 2.59–2.96 Å, 2 Mg at 2.90–3.26 Å
Mg ×2 at 0.0258 0.0000 0.0748; neighbours 6 Si at 2.74–2.87 Å, 5 Mg at 2.90–3.44 Å
Mg ×2 at 0.0969 0.0000 0.7433; neighbours 8 Si at 2.81–3.00 Å, 3 Mg at 3.07–3.30 Å
Mg ×2 at 0.2705 0.5000 0.8193; neighbours 8 Si at 2.80–2.97 Å, 3 Mg at 3.12–3.21 Å
Mg ×2 at 0.3463 0.5000 0.5266; neighbours 9 Si at 2.68–2.99 Å, 3 Mg at 3.21–3.36 Å
Si ×2 at 0.3368 0.0000 0.8047; neighbours 2 Si at 2.42–2.47 Å, 5 Mg at 2.78–2.82 Å
Si ×2 at 0.2779 0.0000 0.5241; neighbours 2 Si at 2.37–2.47 Å, 7 Mg at 2.66–2.85 Å
Si ×2 at 0.0887 0.5000 0.0445; neighbours 2 Si at 2.39 Å, 7 Mg at 2.74–2.89 Å
Si ×2 at 0.0307 0.5000 0.7743; neighbours 1 Si at 2.40 Å, 7 Mg at 2.72–2.87 Å
Si ×2 at 0.3629 0.5000 0.1538; neighbours 2 Si at 2.51 Å, 4 Mg at 2.59–2.72 Å
Si ×2 at 0.2120 0.0000 0.9912; neighbours 3 Si at 2.45–2.49 Å, 6 Mg at 2.76–3.13 Å
Si ×2 at 0.1555 0.5000 0.5770; neighbours 3 Si at 2.46–2.53 Å, 6 Mg at 2.89–2.95 Å
Si ×2 at 0.4747 0.0000 0.2264; neighbours 1 Si at 2.37 Å, 7 Mg at 2.76–2.96 Å
Si ×2 at 0.4015 0.0000 0.3275; neighbours 4 Si at 2.37–2.51 Å, 3 Mg at 2.99–3.12 Å
Si ×2 at 0.2052 0.0000 0.6282; neighbours 4 Si at 2.37–2.49 Å, 5 Mg at 2.97–3.05 Å
Si ×2 at 0.1625 0.5000 0.9450; neighbours 4 Si at 2.39–2.53 Å, 5 Mg at 2.99–3.14 Å
Si ×2 at 0.4089 0.0000 0.6789; neighbours 2 Si at 2.41 Å, 6 Mg at 2.72–3.06 Å
Volume 200.8 Å³ per formula unit, formation energy 21 kcal/mol